Reactions of MnS with sulfides of the lanthanides (computed, machine-learned potential, ±6 kcal/mol)

{"element": "Dy", "reaction": "2 Dy2S3 + MnS → Dy4MnS7", "energy per formula unit of product (kcal/mol)": "5", "change in volume (%)": "5.5"}
{"element": "Ho", "reaction": "2 Ho2S3 + MnS → Ho4MnS7", "energy per formula unit of product (kcal/mol)": "4", "change in volume (%)": "5.5"}
{"element": "Er", "reaction": "2 Er2S3 + MnS → Er4MnS7", "energy per formula unit of product (kcal/mol)": "3", "change in volume (%)": "5.5"}
{"element": "Tm", "reaction": "2 Tm2S3 + MnS → Tm4MnS7", "energy per formula unit of product (kcal/mol)": "4", "change in volume (%)": "-9.6"}
{"element": "Yb", "reaction": "2 Yb2S3 + MnS → Yb4MnS7", "energy per formula unit of product (kcal/mol)": "-6", "change in volume (%)": "-7.4"}
{"element": "Lu", "reaction": "2 Lu2S3 + MnS → Lu4MnS7", "energy per formula unit of product (kcal/mol)": "3", "change in volume (%)": "-9.9"}

* * *

Reactions of PtF4 with fluorides of the lanthanides (±6 kJ/mol)

element,reaction,energy per formula unit of product (kJ/mol)
Pr,PrF3 + PtF4 = PrPtF7,-50
Sm,SmF3 + PtF4 = SmPtF7,-59
Tb,TbF3 + PtF4 = TbPtF7,-60
Dy,DyF3 + PtF4 = DyPtF7,-66
Ho,HoF3 + PtF4 = HoPtF7,-64
Er,ErF3 + PtF4 = ErPtF7,-65
Lu,LuF3 + PtF4 = LuPtF7,-68

* * *

Reactions of Er2O3 with oxides of group 4 (±4 kcal/mol)

{"element": "Ti", "reaction": "2 TiO2 + Er2O3 = Er2Ti2O7", "reaction energy per formula unit formed (kcal/mol)": "-20"}
{"element": "Zr", "reaction": "2 ZrO2 + Er2O3 = Er2Zr2O7", "reaction energy per formula unit formed (kcal/mol)": "8"}
{"element": "Hf", "reaction": "2 HfO2 + Er2O3 = Er2Hf2O7", "reaction energy per formula unit formed (kcal/mol)": "4"}

* * *

Reactions of Er2O3 with oxides of group 13 (±0.3 eV)

{"element": "B", "reaction": "5 B2O3 + 3 Er2O3 → 2 Er3B5O12", "energy per formula unit of product (eV)": "-2.78", "change in volume (%)": "-8.5"}
{"element": "Al", "reaction": "5 Al2O3 + 3 Er2O3 → 2 Er3Al5O12", "energy per formula unit of product (eV)": "-1.21", "change in volume (%)": "-0.5"}
{"element": "Ga", "reaction": "5 Ga2O3 + 3 Er2O3 → 2 Er3Ga5O12", "energy per formula unit of product (eV)": "-1.55", "change in volume (%)": "-4.6"}

* * *

Reactions of Er2O3 with oxides of group 13 (±0.08 eV)

B: reaction B2O3 + Er2O3 → 2 ErBO3; reaction energy per formula unit formed -0.86 eV; change in volume -2.2 %. Al: reaction Al2O3 + Er2O3 → 2 ErAlO3; reaction energy per formula unit formed -0.27 eV; change in volume -12.7 %. Ga: reaction Ga2O3 + Er2O3 → 2 ErGaO3; reaction energy per formula unit formed -0.17 eV; change in volume -13.4 %. In: reaction In2O3 + Er2O3 → 2 ErInO3; reaction energy per formula unit formed -0.04 eV; change in volume 0.0 %.

* * *

Reactions of Er2O3 with oxides of the 3d metals

| element | reaction | energy per formula unit of product (eV) | change in volume (%) |
| --- | --- | --- | --- |
| Sc | Sc2O3 + Er2O3 -> 2 ErScO3 | 0.03 | -8.4 |
| Cr | Cr2O3 + Er2O3 -> 2 ErCrO3 | -0.34 | -10.7 |
| Fe | Fe2O3 + Er2O3 -> 2 ErFeO3 | -0.23 | -9.4 |